# Crystal structures (computed, machine-learned potential, ±0.05 eV per atom)

### CaGa
Space group Cmcm (No. 63), 8 atoms in the conventional cell
Cell: a = 4.097 Å, b = 11.447 Å, c = 4.393 Å
Ca ×4 at 0.5000 0.1465 0.2500; neighbours 7 Ga at 3.14–3.27 Å, 10 Ca at 3.83–4.39 Å
Ga ×4 at 0.5000 0.4325 0.2500; neighbours 2 Ga at 2.69 Å, 7 Ca at 3.14–3.27 Å
Volume 51.5 Å³ per formula unit, formation energy -0.95 eV per formula unit

---

### CaGa2
Space group P6/mmm (No. 191), 3 atoms in the conventional cell
Cell: a = 4.281 Å, c = 4.277 Å
Ca ×1 at 0.0000 0.0000 0.0000; neighbours 12 Ga at 3.27 Å, 8 Ca at 4.28 Å
Ga ×2 at 0.3333 0.6667 0.5000; neighbours 3 Ga at 2.47 Å, 6 Ca at 3.27 Å
Volume 67.9 Å³ per formula unit, formation energy -1.53 eV per formula unit
Same arrangement of atoms: YGa2, CeGa2, TbGa2, SmGa2

---

### Ca11Ga7
Space group Fm-3m (No. 225), 144 atoms in the conventional cell
Cell: a = 16.035 Å
Ca ×4 at 0.5000 0.0000 0.0000; neighbours 6 Ga at 3.52 Å, 8 Ca at 3.59 Å
Ca ×4 at 0.0000 0.0000 0.0000; neighbours 12 Ca at 3.80 Å
Ca ×32 at 0.6294 0.8706 0.1294; neighbours 6 Ga at 3.20–3.27 Å, 10 Ca at 3.59–4.15 Å
Ca ×48 at 0.1677 0.8323 0.0000; neighbours 4 Ga at 3.10–3.24 Å, 10 Ca at 3.73–3.91 Å
Ga ×24 at 0.0000 0.0000 0.7196; neighbours 9 Ca at 3.24–3.52 Å
Ga ×32 at 0.8092 0.6908 0.3092; neighbours 3 Ga at 2.69 Å, 6 Ca at 3.10–3.20 Å
Volume 515.3 Å³ per formula unit, formation energy -6.93 eV per formula unit